Crystal structure (computed, machine-learned potential, ±5 kJ/mol per atom)

CeYAl4
Space group F-43m (No. 216), 24 atoms in the conventional cell
Cell: a = 7.924 Å
Ce ×4 at 0.2500 0.7500 0.2500
Y ×4 at 0.0000 0.5000 0.5000
Al ×16 at 0.3752 0.8752 0.8752
Volume 124.4 Å³ per formula unit, formation energy −322 kJ/mol
Same arrangement of atoms: TbHoCo4, LuNi4In, TmNi4Cd, DyCu4In